## Crystal structures (computed, from a machine-learned potential, ±0.03 eV per atom)

### Li7Mn5O12
Space group P-1 (No. 2), 24 atoms in the conventional cell
Cell: a = 4.940 Å, b = 4.940 Å, c = 9.699 Å, α = 78.90 °, β = 86.77 °, γ = 62.28 °
Li ×1 at 0.5000 0.5000 0.0000; neighbours 6 O at 2.05–2.14 Å
Li ×2 at 0.8361 0.0833 0.2414; neighbours 6 O at 2.05–2.15 Å
Li ×2 at 0.4948 0.2607 0.7552; neighbours 6 O at 1.99–2.25 Å
Li ×2 at 0.1798 0.4133 0.2447; neighbours 6 O at 1.99–2.24 Å
Mn ×2 at 0.8338 0.3332 0.4993; neighbours 6 O at 1.91–2.21 Å, 2 Mn at 2.82 Å
Mn ×1 at 0.5000 0.0000 0.5000; neighbours 6 O at 1.91–2.19 Å, 2 Mn at 2.82 Å
Mn ×2 at 0.8321 0.8321 0.0000; neighbours 6 O at 1.91–1.94 Å
O ×2 at 0.1460 0.8167 0.1120; neighbours 2 Mn at 1.91 Å, 4 Li at 2.05–2.14 Å
O ×2 at 0.8059 0.9880 0.6172; neighbours 3 Mn at 1.91–2.19 Å, 3 Li at 2.12–2.15 Å
O ×2 at 0.5127 0.0944 0.1098; neighbours 2 Mn at 1.91–1.94 Å, 4 Li at 1.99–2.24 Å
O ×2 at 0.8692 0.4506 0.1099; neighbours 2 Mn at 1.91–1.93 Å, 4 Li at 1.99–2.25 Å
O ×2 at 0.4738 0.6528 0.6201; neighbours 3 Mn at 1.93–2.21 Å, 3 Li at 2.08–2.11 Å
O ×2 at 0.1404 0.3205 0.6176; neighbours 3 Mn at 1.91–2.19 Å, 3 Li at 2.13–2.15 Å
Volume 205.5 Å³ per formula unit, formation energy -52.63 eV per formula unit

### Li9Mn7O16
Space group P-1 (No. 2), 32 atoms in the conventional cell
Cell: a = 4.967 Å, b = 5.890 Å, c = 10.004 Å, α = 92.17 °, β = 101.38 °, γ = 102.50 °
Li ×1 at 0.5000 0.0000 0.0000; neighbours 6 O at 2.07–2.35 Å
Li ×2 at 0.9874 0.8698 0.1209; neighbours 6 O at 2.01–2.22 Å
Li ×2 at 0.4953 0.7376 0.2483; neighbours 5 O at 2.03–2.12 Å
Li ×2 at 0.0007 0.6285 0.3726; neighbours 6 O at 1.99–2.17 Å
Li ×1 at 0.5000 0.5000 0.5000; neighbours 6 O at 2.11–2.16 Å
Li ×1 at 0.5000 0.5000 0.0000; neighbours 6 O at 2.02–2.17 Å
Mn ×2 at 0.9933 0.6083 0.8782; neighbours 6 O at 1.85–2.02 Å, 2 Mn at 2.79–2.82 Å
Mn ×2 at 0.5095 0.2651 0.2435; neighbours 6 O at 1.88–2.28 Å, 1 Mn at 2.82 Å
Mn ×2 at 0.0074 0.1312 0.3731; neighbours 6 O at 1.91–2.24 Å, 1 Mn at 2.80 Å
Mn ×1 at 0.5000 0.0000 0.5000; neighbours 6 O at 1.91–2.22 Å, 2 Mn at 2.80 Å
O ×2 at 0.2148 0.6599 0.0583; neighbours 2 Mn at 1.89 Å, 4 Li at 2.01–2.35 Å
O ×2 at 0.7747 0.5613 0.1825; neighbours 2 Mn at 1.85–2.13 Å, 4 Li at 1.99–2.09 Å
O ×2 at 0.7471 0.7999 0.9257; neighbours 2 Mn at 1.88–1.94 Å, 4 Li at 2.05–2.22 Å
O ×2 at 0.2586 0.4395 0.2982; neighbours 3 Mn at 1.92–2.22 Å, 3 Li at 2.03–2.11 Å
O ×2 at 0.7560 0.3061 0.4240; neighbours 3 Mn at 1.91–2.22 Å, 3 Li at 2.11–2.16 Å
O ×2 at 0.2513 0.1801 0.5526; neighbours 3 Mn at 1.93–2.24 Å, 3 Li at 2.08–2.16 Å
O ×2 at 0.7457 0.0497 0.6767; neighbours 3 Mn at 1.91–2.28 Å, 3 Li at 2.12–2.17 Å
O ×2 at 0.2208 0.8946 0.8145; neighbours 3 Mn at 1.96–2.02 Å, 2 Li at 2.06 Å
Volume 279.1 Å³ per formula unit, formation energy -69.74 eV per formula unit

### LiMnO2
Space group Pmm2 (No. 25), 56 atoms in the conventional cell
Cell: a = 2.806 Å, b = 31.529 Å, c = 5.726 Å
Li ×2 at 0.5000 0.8571 0.3700; neighbours 6 O at 2.03–2.24 Å
Li ×1 at 0.5000 0.0000 0.8806; neighbours 6 O at 2.03–2.24 Å
Li ×2 at 0.5000 0.2855 0.8821; neighbours 6 O at 2.03–2.27 Å
Li ×2 at 0.5000 0.4286 0.8829; neighbours 6 O at 2.03–2.25 Å
Li ×2 at 0.0000 0.9286 0.1252; neighbours 6 O at 2.09–2.25 Å
Li ×2 at 0.0000 0.2144 0.1260; neighbours 6 O at 2.09–2.25 Å
Li ×2 at 0.0000 0.3572 0.1155; neighbours 6 O at 2.03–2.26 Å
Li ×1 at 0.0000 0.5000 0.1159; neighbours 6 O at 2.03–2.25 Å
Mn ×2 at 0.5000 0.8571 0.8896; neighbours 6 O at 1.90–2.28 Å, 2 Mn at 2.81 Å
Mn ×1 at 0.5000 0.0000 0.3610; neighbours 6 O at 1.90–2.28 Å, 2 Mn at 2.81 Å
Mn ×2 at 0.5000 0.2859 0.3624; neighbours 6 O at 1.90–2.28 Å, 2 Mn at 2.81 Å
Mn ×2 at 0.5000 0.4286 0.3632; neighbours 6 O at 1.90–2.26 Å, 2 Mn at 2.81 Å
Mn ×2 at 0.0000 0.9285 0.6252; neighbours 6 O at 1.92–2.26 Å, 2 Mn at 2.81 Å
Mn ×2 at 0.0000 0.2144 0.6258; neighbours 6 O at 1.92–2.26 Å, 2 Mn at 2.81 Å
Mn ×2 at 0.0000 0.3572 0.6355; neighbours 6 O at 1.90–2.26 Å, 2 Mn at 2.81 Å
Mn ×1 at 0.0000 0.5000 0.6357; neighbours 6 O at 1.90–2.26 Å, 2 Mn at 2.81 Å
O ×2 at 0.5000 0.9291 0.8549; neighbours 3 Mn at 1.92–2.28 Å, 3 Li at 2.09–2.24 Å
O ×2 at 0.5000 0.9280 0.3956; neighbours 3 Mn at 1.92–2.28 Å, 3 Li at 2.09–2.24 Å
O ×2 at 0.5000 0.2150 0.8555; neighbours 3 Mn at 1.92–2.28 Å, 3 Li at 2.09–2.23 Å
O ×2 at 0.5000 0.2139 0.3962; neighbours 3 Mn at 1.92–2.28 Å, 3 Li at 2.09–2.24 Å
O ×2 at 0.5000 0.3573 0.8592; neighbours 2 Mn at 1.90 Å, 4 Li at 2.03–2.27 Å
O ×2 at 0.5000 0.3573 0.3998; neighbours 4 Mn at 1.95–2.26 Å, 2 Li at 2.15 Å
O ×1 at 0.5000 0.5000 0.8594; neighbours 2 Mn at 1.90 Å, 4 Li at 2.03–2.25 Å
O ×1 at 0.5000 0.5000 0.4000; neighbours 4 Mn at 1.95–2.26 Å, 2 Li at 2.15 Å
O ×2 at 0.0000 0.8571 0.6541; neighbours 4 Mn at 1.95–2.26 Å, 2 Li at 2.15 Å
O ×2 at 0.0000 0.8571 0.1131; neighbours 2 Mn at 1.90 Å, 4 Li at 2.03–2.25 Å
O ×1 at 0.0000 0.0000 0.5965; neighbours 4 Mn at 1.95–2.26 Å, 2 Li at 2.15 Å
O ×1 at 0.0000 0.0000 0.1376; neighbours 2 Mn at 1.90 Å, 4 Li at 2.03–2.25 Å
O ×2 at 0.0000 0.2858 0.5980; neighbours 4 Mn at 1.95–2.26 Å, 2 Li at 2.15 Å
O ×2 at 0.0000 0.2858 0.1388; neighbours 2 Mn at 1.90 Å, 4 Li at 2.03–2.25 Å
O ×2 at 0.0000 0.5714 0.5988; neighbours 4 Mn at 1.95–2.26 Å, 2 Li at 2.15 Å
O ×2 at 0.0000 0.5714 0.1394; neighbours 2 Mn at 1.90 Å, 4 Li at 2.03–2.26 Å
Volume 36.2 Å³ per formula unit, formation energy -8.79 eV per formula unit

### Li3Mn4O8
Space group P2_1/c (No. 14), 60 atoms in the conventional cell
Cell: a = 7.991 Å, b = 5.652 Å, c = 15.056 Å, β = 118.01 °
Li ×4 at 0.5893 0.8950 0.2768; neighbours 4 O at 1.88–2.10 Å
Li ×4 at 0.3284 0.1269 0.0784; neighbours 5 O at 1.99–2.14 Å
Li ×4 at 0.3322 0.6466 0.0736; neighbours 5 O at 1.96–2.30 Å
Mn ×4 at 0.7153 0.1386 0.1634; neighbours 5 O at 1.88–2.22 Å, 1 Mn at 2.82 Å
Mn ×4 at 0.7170 0.6369 0.1667; neighbours 5 O at 1.87–2.16 Å, 1 Mn at 2.82 Å
Mn ×4 at 0.0226 0.1148 0.5911; neighbours 6 O at 1.87–1.96 Å, 1 Mn at 2.82 Å
Mn ×4 at 0.0252 0.6134 0.5955; neighbours 6 O at 1.90–2.18 Å, 1 Mn at 2.82 Å
O ×4 at 0.1416 0.3860 0.3463; neighbours 3 Mn at 1.87–1.91 Å
O ×4 at 0.1413 0.8879 0.3500; neighbours 3 Mn at 1.89 Å
O ×4 at 0.8179 0.3687 0.8285; neighbours 3 Mn at 1.89–2.22 Å, 2 Li at 2.10–2.30 Å
O ×4 at 0.7999 0.8359 0.8252; neighbours 3 Mn at 1.87–2.16 Å, 2 Li at 1.98–2.14 Å
O ×4 at 0.5378 0.1119 0.6444; neighbours 3 Li at 1.89–2.10 Å, 2 Mn at 1.92 Å
O ×4 at 0.5349 0.6103 0.6413; neighbours 3 Li at 1.88–2.00 Å, 2 Mn at 1.93–1.95 Å
O ×4 at 0.8576 0.6077 0.9922; neighbours 3 Mn at 1.90–2.18 Å, 2 Li at 1.98–2.03 Å
O ×4 at 0.8710 0.1279 0.0034; neighbours 3 Mn at 1.92–2.02 Å, 2 Li at 1.96–2.07 Å
Volume 150.1 Å³ per formula unit, formation energy -30.93 eV per formula unit

### Li5Mn4P8O28
Space group P1 (No. 1), 90 atoms in the conventional cell
Cell: a = 9.646 Å, b = 9.695 Å, c = 10.932 Å, α = 90.16 °, β = 102.54 °, γ = 91.69 °
Li: neighbours 4 to 5 O at 1.78–2.40 Å
Mn: neighbours 5 to 6 O at 1.87–2.54 Å
P: neighbours 4 O at 1.46–1.62 Å
O: neighbours 1 to 2 P at 1.46–1.62 Å, 0 to 2 Li at 1.78–2.40 Å, 0 to 2 Mn at 1.87–2.54 Å
Volume 498.7 Å³ per formula unit, formation energy -110.69 eV per formula unit

### Li6Mn5P8O28
Space group P1 (No. 1), 94 atoms in the conventional cell
Cell: a = 9.257 Å, b = 10.330 Å, c = 13.233 Å, α = 86.67 °, β = 72.70 °, γ = 65.69 °
Li: neighbours 3 to 5 O at 1.89–2.47 Å
Mn: neighbours 5 to 6 O at 2.06–2.63 Å
P: neighbours 4 O at 1.49–1.63 Å
O: neighbours 1 to 2 P at 1.49–1.63 Å, 0 to 2 Li at 1.89–2.47 Å, 0 to 2 Mn at 2.06–2.63 Å
Volume 549.0 Å³ per formula unit, formation energy -119.79 eV per formula unit